Relaxed crystal structure (computed, ±0.05 eV/atom)

### LiMg6Cu
Space group Amm2 (No. 38), 16 atoms in the conventional cell
Cell: a = 4.858 Å, b = 6.289 Å, c = 10.549 Å
Li ×2; neighbours 10 Mg at 3.01–3.08 Å, 2 Cu at 3.14 Å
Mg ×4; neighbours 8 Mg at 3.01–3.17 Å, 2 Cu at 3.05–3.09 Å, 2 Li at 3.06–3.08 Å
Mg ×4; neighbours 8 Mg at 2.96–3.25 Å, 2 Cu at 2.98 Å, 2 Li at 3.02 Å
Mg ×2; neighbours 10 Mg at 2.96–3.18 Å, 2 Cu at 2.98 Å
Mg ×2; neighbours 10 Mg at 3.01–3.14 Å, 2 Li at 3.01 Å
Cu ×2; neighbours 10 Mg at 2.98–3.09 Å, 2 Li at 3.14 Å
Volume 161.1 Å³ per formula unit, formation energy 0.024 eV/atom